## Crystal structures (computed, ±0.03 eV per atom)

SbCl6O2
Space group Cc (No. 9), 36 atoms in the conventional cell
Cell: a = 12.056 Å, b = 6.352 Å, c = 13.208 Å, β = 115.67 °
Sb ×4; neighbours 6 Cl at 2.30–2.71 Å
Cl ×4; neighbours 1 Sb at 2.34 Å
Cl ×4; neighbours 1 Sb at 2.33 Å
Cl ×4; neighbours 1 Sb at 2.34 Å
Cl ×4; neighbours 1 Sb at 2.33 Å
Cl ×4; neighbours 1 Sb at 2.71 Å
Cl ×4; neighbours 1 Sb at 2.30 Å
O ×4; neighbours 1 O at 1.19 Å
O ×4; neighbours 1 O at 1.19 Å
Volume 227.9 Å³ per formula unit, formation energy −4.07 eV per formula unit

Sb2Cl7O6
Space group P2_1/c (No. 14), 120 atoms in the conventional cell
Cell: a = 9.427 Å, b = 19.520 Å, c = 16.615 Å, β = 123.79 °
Sb ×4; neighbours 3 O at 1.91–2.37 Å, 3 Cl at 2.27 Å
Sb ×4; neighbours 3 O at 1.94–2.26 Å, 3 Cl at 2.28 Å
Sb ×4; neighbours 3 O at 1.91–2.30 Å, 3 Cl at 2.27 Å
Sb ×4; neighbours 3 O at 1.94–2.24 Å, 3 Cl at 2.28 Å
Cl ×4; neighbours 1 Sb at 2.28 Å
Cl ×4; neighbours 1 Sb at 2.28 Å
Cl ×4; neighbours 1 Sb at 2.27 Å
Cl ×4; neighbours 1 Sb at 2.29 Å
Cl ×4; neighbours 1 Sb at 2.29 Å
Cl ×4; neighbours 1 Sb at 2.28 Å
Cl ×4; neighbours 1 Sb at 2.28 Å
Cl ×4; neighbours 1 Sb at 2.27 Å
Cl ×4; neighbours 1 Sb at 2.28 Å
Cl ×4; neighbours 1 Sb at 2.28 Å
Cl ×4; neighbours 1 Sb at 2.28 Å
Cl ×4; neighbours 1 Sb at 2.28 Å
Cl ×4; neighbours 4 O at 1.40–1.51 Å
Cl ×4; neighbours 4 O at 1.40–1.50 Å
O ×4; neighbours 2 Sb at 1.91–1.94 Å
O ×4; neighbours 1 O at 1.44 Å, 2 Sb at 2.11–2.37 Å
O ×4; neighbours 1 Cl at 1.48 Å, 1 Sb at 2.26 Å
O ×4; neighbours 1 Cl at 1.51 Å, 1 Sb at 2.18 Å
O ×4; neighbours 1 Cl at 1.40 Å
O ×4; neighbours 1 Cl at 1.40 Å
O ×4; neighbours 1 O at 1.44 Å, 2 Sb at 2.13–2.30 Å
O ×4; neighbours 2 Sb at 1.91–1.94 Å
O ×4; neighbours 1 Cl at 1.49 Å, 1 Sb at 2.24 Å
O ×4; neighbours 1 Cl at 1.50 Å, 1 Sb at 2.19 Å
O ×4; neighbours 1 Cl at 1.40 Å
O ×4; neighbours 1 Cl at 1.40 Å
Volume 317.6 Å³ per formula unit, formation energy −8.70 eV per formula unit

SbClO
Space group P4/nmm (No. 129), 6 atoms in the conventional cell
Cell: a = 3.751 Å, c = 7.377 Å
Sb ×2; neighbours 4 O at 2.23 Å
Cl ×2
O ×2; neighbours 4 Sb at 2.23 Å
Volume 51.9 Å³ per formula unit, formation energy −3.82 eV per formula unit

Sb4ClO6
Space group C2/m (No. 12), 44 atoms in the conventional cell
Cell: a = 18.094 Å, b = 4.021 Å, c = 10.687 Å, β = 109.68 °
Sb ×4; neighbours 4 O at 1.89–2.05 Å
Sb ×4; neighbours 4 O at 1.99–2.12 Å
Sb ×4; neighbours 4 O at 1.98–2.13 Å
Sb ×4; neighbours 4 O at 1.95–2.30 Å
Cl ×4
O ×4; neighbours 2 Sb at 1.95–1.98 Å
O ×4; neighbours 3 Sb at 2.03–2.12 Å
O ×4; neighbours 3 Sb at 2.05–2.30 Å
O ×4; neighbours 3 Sb at 1.91–2.18 Å
O ×4; neighbours 2 Sb at 1.89–2.00 Å
O ×4; neighbours 3 Sb at 1.99–2.13 Å
Volume 183.0 Å³ per formula unit, formation energy −14.66 eV per formula unit